Crystal structures (computed, from a machine-learned potential, ±5 kJ/mol per atom)

Zn2FeIrO6
Space group P2_1/c (No. 14), 20 atoms in the conventional cell
Cell: a = 5.133 Å, b = 5.160 Å, c = 9.138 Å, β = 124.20 °
Zn ×4 at 0.2444 0.0355 0.7523; neighbours 4 O at 2.00–2.05 Å
Fe ×2 at 0.5000 0.5000 0.0000; neighbours 6 O at 1.96–2.06 Å
Ir ×2 at 0.0000 0.5000 0.5000; neighbours 6 O at 1.94–1.99 Å
O ×4 at 0.8729 0.5821 0.2551; neighbours 1 Ir at 1.99 Å, 2 Zn at 2.02–2.05 Å, 1 Fe at 2.06 Å
O ×4 at 0.6144 0.8251 0.9380; neighbours 1 Ir at 1.95 Å, 1 Fe at 1.96 Å, 1 Zn at 2.01 Å
O ×4 at 0.2352 0.8210 0.5669; neighbours 1 Ir at 1.94 Å, 1 Zn at 2.00 Å, 1 Fe at 2.00 Å
Volume 100.1 Å³ per formula unit, formation energy -1277 kJ/mol

Fe3IrSi4
Space group R3 (No. 146), 24 atoms in the conventional cell
Cell: a = 6.411 Å, c = 7.861 Å
Fe ×9 at 0.2415 0.9860 0.6204; neighbours 7 Si at 2.29–2.58 Å, 4 Fe at 2.76–2.79 Å, 2 Ir at 2.78 Å
Si ×3 at 0.0000 0.0000 0.8306; neighbours 6 Fe at 2.30–2.58 Å, 1 Ir at 2.38 Å
Si ×9 at 0.7726 0.0369 0.3916; neighbours 5 Fe at 2.29–2.58 Å, 2 Ir at 2.39–2.58 Å
Ir ×3 at 0.0000 0.0000 0.1332; neighbours 7 Si at 2.38–2.58 Å, 6 Fe at 2.78 Å
Volume 93.3 Å³ per formula unit, formation energy -329 kJ/mol

KLaFe4O12
Space group P4/mmm (No. 123), 18 atoms in the conventional cell
Cell: a = 5.293 Å, c = 7.517 Å
K ×1 at 0.5000 0.5000 0.0000; neighbours 12 O at 2.65–2.73 Å
La ×1 at 0.0000 0.0000 0.5000; neighbours 12 O at 2.57–2.65 Å
Fe ×4 at 0.0000 0.5000 0.7563; neighbours 6 O at 1.83–1.93 Å
O ×8 at 0.2436 0.7564 0.7415; neighbours 2 Fe at 1.88 Å, 1 La at 2.57 Å, 1 K at 2.73 Å
O ×2 at 0.0000 0.5000 0.0000; neighbours 2 Fe at 1.83 Å, 2 K at 2.65 Å
O ×2 at 0.0000 0.5000 0.5000; neighbours 2 Fe at 1.93 Å, 2 La at 2.65 Å
Volume 210.6 Å³ per formula unit, formation energy -2296 kJ/mol

KLaFeSbO6
Space group F-43m (No. 216), 40 atoms in the conventional cell
Cell: a = 7.874 Å
K ×4 at 0.0000 0.5000 0.0000; neighbours 12 O at 2.78 Å
La ×4 at 0.5000 0.5000 0.0000; neighbours 12 O at 2.78 Å
Fe ×4 at 0.2500 0.7500 0.7500; neighbours 6 O at 1.98 Å
Sb ×4 at 0.7500 0.2500 0.2500; neighbours 6 O at 1.95 Å
O ×24 at 0.9982 0.2500 0.2500; neighbours 1 Sb at 1.95 Å, 1 Fe at 1.98 Å, 2 La at 2.78 Å, 2 K at 2.78 Å
Volume 122.1 Å³ per formula unit, formation energy -2216 kJ/mol

KLaSmFeO6
Space group F-43m (No. 216), 40 atoms in the conventional cell
Cell: a = 8.075 Å
K ×4 at 0.7500 0.7500 0.7500; neighbours 12 O at 2.86 Å
La ×4 at 0.2500 0.2500 0.2500; neighbours 12 O at 2.86 Å
Sm ×4 at 0.0000 0.5000 0.5000; neighbours 6 O at 2.20 Å
Fe ×4 at 0.0000 0.5000 0.0000; neighbours 6 O at 1.84 Å
O ×24 at 0.0000 0.5000 0.7720; neighbours 1 Fe at 1.84 Å, 1 Sm at 2.20 Å, 2 La at 2.86 Å, 2 K at 2.86 Å
Volume 131.6 Å³ per formula unit, formation energy -2375 kJ/mol

KLaFeSnO6
Space group F-43m (No. 216), 40 atoms in the conventional cell
Cell: a = 7.858 Å
K ×4 at 0.7500 0.7500 0.2500; neighbours 12 O at 2.78 Å
La ×4 at 0.2500 0.7500 0.2500; neighbours 12 O at 2.78 Å
Fe ×4 at 0.0000 0.0000 0.5000; neighbours 6 O at 1.91 Å
Sn ×4 at 0.0000 0.0000 0.0000; neighbours 6 O at 2.02 Å
O ×24 at 0.2570 0.0000 0.0000; neighbours 1 Fe at 1.91 Å, 1 Sn at 2.02 Å, 2 K at 2.78 Å, 2 La at 2.78 Å
Volume 121.3 Å³ per formula unit, formation energy -2097 kJ/mol